## Polymorphs of NiH12GeO6F6 (calculated, ±4 kcal/mol)

1) R-3, 244.7 Å³ per formula unit, relative energy 0.0 kcal/mol; a = 9.404 Å, c = 9.585 Å
   Ni: 6 O at 2.04 Å
   Ge: 6 F at 1.79 Å
   H: 1 O at 0.97 Å
   O: 2 H at 0.97 Å, 1 Ni at 2.04 Å
   F: 1 Ge at 1.79 Å

2) P1, 228.4 Å³ per formula unit, relative energy 43.7 kcal/mol; a = 6.219 Å, b = 6.336 Å, c = 6.758 Å, α = 71.8 °, β = 64.6 °, γ = 80.3 °
   Ni: 4 F at 1.96–2.10 Å, 2 O at 2.05–2.17 Å
   Ge: 3 F at 1.74–1.83 Å, 3 O at 1.85–1.96 Å
   H: 1 O at 0.97–1.05 Å
   O: 1 to 3 H at 0.97–1.05 Å, 0 to 1 Ge at 1.85–1.96 Å, 0 to 1 Ni at 2.05–2.17 Å
   F: 0 to 1 Ge at 1.74–1.83 Å, 0 to 1 Ni at 1.96–2.10 Å


## Polymorphs of NiH12N6O4 (±7 meV/atom)

A) P-1, 210.3 Å³ per formula unit, energy above the lowest 265 meV/atom
   Ni: 4 N at 1.77–1.88 Å
   H: 0 to 1 O at 0.97 Å, 0 to 1 N at 1.04 Å
   N: 0 to 1 H at 1.04 Å, 0 to 1 N at 1.24 Å, 0 to 1 Ni at 1.77–1.88 Å
   O: 2 H at 0.97 Å
B) C2/m, 188.2 Å³ per formula unit, energy above the lowest 0 meV/atom
   Ni: 4 N at 2.10 Å
   H: 1 N at 1.02 Å
   N: 0 to 2 O at 1.24–1.26 Å, 0 to 3 H at 1.02 Å, 0 to 1 Ni at 2.10 Å
   O: 1 N at 1.24–1.26 Å


## Polymorphs of NiH14C3NCl3O2 (±16 kJ/mol)

1) Pnma, 231.1 Å³ per formula unit, relative energy 0.0 kJ/mol; a = 16.416 Å, b = 7.117 Å, c = 7.911 Å
   Ni: 2 O at 2.05 Å, 4 Cl at 2.40–2.45 Å
   H: 0 to 1 O at 0.98 Å, 0 to 1 C at 1.09 Å, 0 to 1 N at 1.03 Å
   C: 3 H at 1.09 Å, 1 N at 1.48 Å
   N: 1 H at 1.03 Å, 3 C at 1.48 Å
   Cl: 0 to 2 Ni at 2.40–2.45 Å
   O: 2 H at 0.98 Å, 1 Ni at 2.05 Å
2) Pc, 261.4 Å³ per formula unit, relative energy 514.1 kJ/mol; a = 6.706 Å, b = 10.295 Å, c = 15.149 Å, β = 91.1 °
   Ni: 2 O at 1.82–1.91 Å, 4 Cl at 2.25–2.47 Å
   H: 0 to 1 C at 1.09–1.10 Å, 0 to 1 O at 0.98–1.02 Å
   C: 3 H at 1.09–1.10 Å, 1 N at 1.44 Å
   N: 3 C at 1.44 Å
   Cl: 0 to 2 Ni at 2.25–2.47 Å
   O: 1 to 2 H at 0.98–1.02 Å, 1 Ni at 1.82–1.91 Å


## Polymorphs of NiH15IO12 (±4 kcal/mol)

a) Pc, 270.0 Å³ per formula unit, energy above the lowest 86.0 kcal/mol; a = 5.934 Å, b = 10.839 Å, c = 10.193 Å, β = 124.5 °
   Ni: 5 O at 1.71–2.06 Å
   H: 1 O at 0.96–1.01 Å
   I: 5 O at 1.79–2.08 Å
   O: 0 to 2 H at 0.96–1.01 Å, 0 to 1 Ni at 1.71–2.06 Å, 0 to 1 I at 1.79–2.08 Å
b) Pc, 231.5 Å³ per formula unit, energy above the lowest 0.0 kcal/mol; a = 5.126 Å, b = 9.743 Å, c = 10.392 Å, β = 116.8 °
   Ni: 6 O at 2.01–2.09 Å
   H: 1 O at 0.97–0.99 Å
   I: 6 O at 1.81–1.96 Å
   O: 0 to 2 H at 0.97–0.99 Å, 0 to 1 I at 1.81–1.96 Å, 0 to 1 Ni at 2.01–2.09 Å
c) Pc, 256.8 Å³ per formula unit, energy above the lowest 138.2 kcal/mol; a = 5.369 Å, b = 10.515 Å, c = 10.404 Å, β = 119.0 °
   Ni: 6 O at 1.80–2.12 Å
   H: 0 to 1 O at 0.96–1.01 Å
   I: 4 O at 1.78–2.27 Å
   O: 0 to 2 H at 0.96–1.01 Å, 0 to 1 Ni at 1.80–2.12 Å, 0 to 1 I at 1.78–2.27 Å, 0 to 1 O at 1.31 Å